J4CeS7 (Cm), J = Tb, Dy, Er and Tm (calculated, ±3 kJ/mol per atom)

compound: Tb4CeS7, Dy4CeS7, Er4CeS7, Tm4CeS7
a (Å): 12.974, 12.953, 12.856, 12.819
b (Å): 3.840, 3.832, 3.792, 3.789
c (Å): 11.623, 11.606, 11.558, 11.546
β (°): 104.7, 104.8, 104.7, 104.7
J–S distance (Å): 2.67, 2.66, 2.63, 2.63
formation energy from the elements (kJ/mol): -2743, -2755, -2745, -2719


Lowest-energy products of mixtures of solids, 0 K

Ce2S3 + La2S3: no products of lower energy found
AlF3 + CuF2: no products of lower energy found
KI + DyI3: no products of lower energy found
MoS2 + WS2: no products of lower energy found


Ce2S3 + MnS: no products of lower energy found

4 AuF3 + 3 Sn = 4 Au + 3 SnF4
Formation energies (kcal/mol): AuF3 -88.5; Sn 0.0; Au 0.0; SnF4 -297.7.
ΔE = 4×(0.0) + 3×(-297.7) − 4×(-88.5) − 3×(0.0) ≈ -539 ± 9 kcal/mol

LaI3 + MnI2: no products of lower energy found

3 WCl4 + 4 In = W + 4 InCl2 + 2 WCl2
Formation energies (kcal/mol): WCl4 -111.6; In 0.0; W 0.0; InCl2 -83.9; WCl2 -58.2.
ΔE = 1×(0.0) + 4×(-83.9) + 2×(-58.2) − 3×(-111.6) − 4×(0.0) ≈ -117 ± 9 kcal/mol

MoO3 + 3 Sr = Mo + 3 SrO
Formation energies (kcal/mol): MoO3 -180.0; Sr 0.0; Mo 0.0; SrO -141.8.
ΔE = 1×(0.0) + 3×(-141.8) − 1×(-180.0) − 3×(0.0) ≈ -245 ± 3 kcal/mol

3 ZrBr4 + 4 La = 3 Zr + 4 LaBr3
Formation energies (kcal/mol): ZrBr4 -166.6; La 0.0; Zr 0.0; LaBr3 -211.5.
ΔE = 3×(0.0) + 4×(-211.5) − 3×(-166.6) − 4×(0.0) ≈ -346 ± 9 kcal/mol

6 Re2O7 + 14 Mo = 5 Re + 14 MoO2 + 7 ReO2
Formation energies (kcal/mol): Re2O7 -307.55; Mo 0.00; Re 0.00; MoO2 -140.54; ReO2 -106.70.
ΔE = 5×(0.00) + 14×(-140.54) + 7×(-106.70) − 6×(-307.55) − 14×(0.00) ≈ -869 ± 18 kcal/mol

SbBr3 + 3 Ag = Sb + 3 AgBr
Formation energies (kcal/mol): SbBr3 -60.0; Ag 0.0; Sb 0.0; AgBr -22.4.
ΔE = 1×(0.0) + 3×(-22.4) − 1×(-60.0) − 3×(0.0) ≈ -7 ± 3 kcal/mol

SnI4 + 2 Ag = 2 AgI + SnI2
Formation energies (kcal/mol): SnI4 -49; Ag 0; AgI -15; SnI2 -36.
ΔE = 2×(-15) + 1×(-36) − 1×(-49) − 2×(0) = -17 ± 3 kcal/mol

Al2S3 + CaS = CaAl2S4
Formation energies (kcal/mol): Al2S3 -152.5; CaS -113.6; CaAl2S4 -272.9.
ΔE = 1×(-272.9) − 1×(-152.5) − 1×(-113.6) ≈ -7 ± 4 kcal/mol


Bond lengths by coordination number

| bond | neighbours | average length, median (Å) | average length, middle 80% (Å) | crystals | example |
| --- | --- | --- | --- | --- | --- |
| Ce(III)–S | 6 | 2.85 | 2.81–2.88 | 7 | MgCe2S4 |
| Ce(III)–S | 8 | 2.97 | 2.95–3.02 | 14 | AgCe5S8 |


Lowest-energy products of mixtures of solids, 0 K

Ce2S3 + Gd → 2 CeS + GdS   -1.77 ± 0.2 eV
AsBr3 + TiBr4: no products of lower energy found
NiI2 + TlI3: no products of lower energy found


3 Ce2S3 + 5 P2S3 → 4 P + 6 CePS4   -4.46 ± 1.4 eV
YCl3 + Ir: no products of lower energy found


Solid-state reactions, energies at 0 K

Ce2S3 + Dy2S3 ⟶ 2 CeDyS3   -0.20 ± 0.2 eV
3 Li2O + 2 B2O3 ⟶ Li6B4O9   -4.19 ± 0.3 eV
4 MnO + CdO ⟶ CdMn4O5   0.18 ± 0.17 eV
2 CaO + TeO3 ⟶ Ca2TeO5   -0.05 ± 0.2 eV
WO3 + 2 K2O ⟶ K4WO5   -5.04 ± 0.17 eV
2 BaSe + FeSe ⟶ Ba2FeSe3   -0.21 ± 0.18 eV
2 P2O5 + WO2 ⟶ WP4O12   -0.45 ± 0.3 eV
4 MoO3 + Pr2O3 ⟶ Pr2Mo4O15   -2.39 ± 0.3 eV
GaN + 2 AlN ⟶ Al2GaN3   0.04 ± 0.2 eV
2 Li2O + 7 TiO2 ⟶ Li4Ti7O16   -2.18 ± 0.4 eV


Lowest-energy products of mixtures of solids, 0 K

Ce2S3 + Bi: no products of lower energy found
3 TlBr + Zr → 3 Tl + ZrBr3   −109 ± 13 kJ/mol


2 CeS2 + Pm2S3 = Ce2S3 + 2 PmS2
Formation energies (kcal/mol): CeS2 -146.5; Pm2S3 -272.2; Ce2S3 -284.2; PmS2 -144.6.
ΔE = 1×(-284.2) + 2×(-144.6) − 2×(-146.5) − 1×(-272.2) ≈ -8 ± 6 kcal/mol

Lu2S3 + Cd: no products of lower energy found

ZnTe + Ir: no products of lower energy found

CdO + Pd: no products of lower energy found

Hg2I2 + AcI3: no products of lower energy found

Tl2O3 + SiO2: no products of lower energy found

2 UCl6 + 3 Fe = 3 FeCl2 + 2 UCl3
Formation energies (kcal/mol): UCl6 -261.1; Fe 0.0; FeCl2 -82.5; UCl3 -211.3.
ΔE = 3×(-82.5) + 2×(-211.3) − 2×(-261.1) − 3×(0.0) ≈ -148 ± 8 kcal/mol

CrBr3 + PdBr2: no products of lower energy found

GeF4 + FeF2: no products of lower energy found

GeSe2 + 2 Sn = Ge + 2 SnSe
Formation energies (kcal/mol): GeSe2 -22.4; Sn 0.0; Ge 0.0; SnSe -22.9.
ΔE = 1×(0.0) + 2×(-22.9) − 1×(-22.4) − 2×(0.0) ≈ -23 ± 4 kcal/mol


Crystal structures

### CeS2
Space group Pnma (No. 62), 24 atoms in the conventional cell
Cell: a = 7.992 Å, b = 16.114 Å, c = 4.065 Å
Ce ×8 at 0.3708 0.6119 0.7801; neighbours 9 S at 2.86–3.17 Å
S ×4 at 0.1006 0.2500 0.8334; neighbours 1 S at 2.10 Å, 4 Ce at 2.88–3.17 Å
S ×4 at 0.3907 0.2500 0.3539; neighbours 1 S at 2.10 Å, 4 Ce at 2.98–3.07 Å
S ×8 at 0.3750 0.0669 0.7593; neighbours 5 Ce at 2.86–3.08 Å
Volume 65.4 Å³ per formula unit, formation energy -612 kJ/mol

### Ce5S8
Space group F-43m (No. 216), 52 atoms in the conventional cell
Cell: a = 11.713 Å
Ce ×16 at 0.3800 0.6200 0.1200; neighbours 6 S at 2.74–2.89 Å
Ce ×4 at 0.5000 0.5000 0.5000; neighbours 4 S at 2.73 Å
S ×16 at 0.1344 0.8656 0.3656; neighbours 4 Ce at 2.73–2.89 Å
S ×16 at 0.1141 0.8859 0.8859; neighbours 3 Ce at 2.74 Å
Volume 401.7 Å³ per formula unit, formation energy -2661 kJ/mol